## Isostructural ZnHgJ2, J = S, Se and Te, R3m (No. 160) (calculated, from a machine-learned potential, ±0.03 eV per atom)

compound: ZnHgS2, ZnHgSe2, ZnHgTe2
a (Å): 3.962, 4.142, 4.434
c (Å): 19.625, 20.413, 21.739
formation energy (eV per formula unit): -2.45, -2.30, -1.56